# Reactions of AgF with fluorides of the 3d metals (computed, from a machine-learned potential, ±0.04 eV)

- Mn: reaction MnF2 + AgF ⟶ AgMnF3, energy per formula unit of product 0.13 eV, change in volume 0.6 %
- Co: reaction CoF2 + AgF ⟶ AgCoF3, energy per formula unit of product 0.07 eV, change in volume −0.7 %
- Ni: reaction NiF2 + AgF ⟶ AgNiF3, energy per formula unit of product −0.10 eV, change in volume −4.5 %
- Cu: reaction CuF2 + AgF ⟶ AgCuF3, energy per formula unit of product −0.15 eV, change in volume −2.6 %
- Zn: reaction ZnF2 + AgF ⟶ AgZnF3, energy per formula unit of product 0.01 eV, change in volume 6.5 %

# Reactions of ZrF4 with fluorides of the 3d metals (±1.3 kcal/mol)

| element | reaction | energy per formula unit of product (kcal/mol) |
| --- | --- | --- |
| Mn | MnF2 + ZrF4 → MnZrF6 | 1 |
| Fe | FeF2 + ZrF4 → FeZrF6 | 3 |
| Co | CoF2 + ZrF4 → CoZrF6 | 3 |
| Ni | NiF2 + ZrF4 → NiZrF6 | 4 |
| Cu | CuF2 + ZrF4 → CuZrF6 | 6 |
| Zn | ZnF2 + ZrF4 → ZnZrF6 | 3 |

# Reactions of PF5 with fluorides of the alkali metals

{"element": "Li", "reaction": "LiF + PF5 ⟶ LiPF6", "reaction energy per formula unit formed (kcal/mol)": "-14"}
{"element": "Na", "reaction": "NaF + PF5 ⟶ NaPF6", "reaction energy per formula unit formed (kcal/mol)": "-22"}
{"element": "K", "reaction": "KF + PF5 ⟶ KPF6", "reaction energy per formula unit formed (kcal/mol)": "-36"}
{"element": "Cs", "reaction": "CsF + PF5 ⟶ CsPF6", "reaction energy per formula unit formed (kcal/mol)": "-43"}

# Reactions of SbF3 with fluorides of the alkali metals (±1.7 kcal/mol)

| element | reaction | reaction energy per formula unit formed (kcal/mol) |
| --- | --- | --- |
| Na | 3 NaF + SbF3 -> Na3SbF6 | 6 |
| Rb | 3 RbF + SbF3 -> Rb3SbF6 | -10 |
| Cs | 3 CsF + SbF3 -> Cs3SbF6 | -1 |

# Reactions of LiF with fluorides of the 3d metals (±1 kcal/mol)

element,reaction,reaction energy per formula unit formed (kcal/mol),change in volume (%)
Sc,ScF3 + LiF → LiScF4,-1,-23.6
Cr,CrF3 + LiF → LiCrF4,4,12.8
Fe,FeF3 + LiF → LiFeF4,-1,-7.4
Co,CoF3 + LiF → LiCoF4,-4,1.5

# Reactions of SrF2 with fluorides of the 3d metals (±4 kJ/mol)

- Ni: reaction NiF2 + SrF2 -> SrNiF4, energy per formula unit of product 11 kJ/mol
- Cu: reaction CuF2 + SrF2 -> SrCuF4, energy per formula unit of product −8 kJ/mol
- Zn: reaction ZnF2 + SrF2 -> SrZnF4, energy per formula unit of product 8 kJ/mol

# Reactions of RbF with fluorides of group 13 (±1.7 kcal/mol)

| element | reaction | energy per formula unit of product (kcal/mol) | change in volume (%) |
| --- | --- | --- | --- |
| Al | AlF3 + 3 RbF ⟶ Rb3AlF6 | -31 | -1.7 |
| Ga | GaF3 + 3 RbF ⟶ Rb3GaF6 | -33 | 1.2 |
| In | InF3 + 3 RbF ⟶ Rb3InF6 | -21 | 5.2 |
| Tl | TlF3 + 3 RbF ⟶ Rb3TlF6 | -15 | 16.7 |

# Reactions of PdF4 with fluorides of the alkali metals (±0.07 eV)

| element | reaction | reaction energy per formula unit formed (eV) |
| --- | --- | --- |
| Li | 2 LiF + PdF4 -> Li2PdF6 | -1.10 |
| Na | 2 NaF + PdF4 -> Na2PdF6 | -1.66 |
| K | 2 KF + PdF4 -> K2PdF6 | -2.45 |
| Rb | 2 RbF + PdF4 -> Rb2PdF6 | -2.71 |
| Cs | 2 CsF + PdF4 -> Cs2PdF6 | -2.95 |